Relaxed crystal structure (computed, ±0.05 eV per atom)

Tm4Co3
Space group P-3 (No. 147), 21 atoms in the conventional cell
Cell: a = 11.047 Å, c = 4.024 Å
Tm ×6 at 0.6195 0.4857 0.2490; neighbours 7 Co at 2.83–2.97 Å, 10 Tm at 3.43–4.02 Å
Tm ×6 at 0.7755 0.0215 0.2510; neighbours 5 Co at 2.75–3.99 Å, 12 Tm at 3.29–4.52 Å
Co ×2 at 0.3333 0.6667 0.2522; neighbours 3 Co at 2.30 Å, 6 Tm at 2.83 Å
Co ×6 at 0.2810 0.8441 0.2490; neighbours 1 Co at 2.30 Å, 8 Tm at 2.75–2.97 Å
Co ×1 at 0.0000 0.0000 0.0000; neighbours 12 Tm at 2.80–3.99 Å
Volume 141.8 Å³ per formula unit, formation energy -1.26 eV per formula unit
Same arrangement of atoms: Ho4Co3